## Crystal structures (computed, from a machine-learned potential, ±5 kJ/mol per atom)

CuV3P6O24
Space group R3 (No. 146), 102 atoms in the conventional cell
Cell: a = 8.202 Å, c = 21.262 Å
V ×3 at 0.3333 0.6667 0.8070
V ×3 at 0.6667 0.3333 0.6945
V ×3 at 0.6667 0.3333 0.9677
Cu ×3 at 0.0000 0.0000 0.8564
P ×9 at 0.7258 0.7194 0.7509
P ×9 at 0.0568 0.6695 0.9155
O ×9 at 0.5096 0.8562 0.9771
O ×9 at 0.5472 0.7376 0.7630
O ×9 at 0.6467 0.5058 0.7426
O ×9 at 0.8592 0.7780 0.8053
O ×9 at 0.1239 0.5957 0.8612
O ×9 at 0.0860 0.8632 0.9092
O ×9 at 0.8433 0.5181 0.9216
O ×9 at 0.0117 0.1917 0.6894
Volume 413.0 Å³ per formula unit, formation energy -7113 kJ/mol
Same arrangement of atoms: Fe3WP6O24, WSb3P6O24, CrNb3P6O24, FeV3P6O24

---

Ag9Ge2NO11
Space group P1 (No. 1), 23 atoms in the conventional cell
Cell: a = 5.888 Å, b = 6.802 Å, c = 8.718 Å, α = 105.22 °, β = 97.68 °, γ = 97.47 °
Ag ×1 at 0.2806 0.1936 0.8623
Ag ×1 at 0.7065 0.7990 0.1481
Ag ×1 at 0.9979 0.7083 0.4788
Ag ×1 at 0.0119 0.2903 0.5191
Ag ×1 at 0.2557 0.5250 0.1456
Ag ×1 at 0.7366 0.4622 0.8390
Ag ×1 at 0.1610 0.0258 0.1498
Ag ×1 at 0.8337 0.9708 0.8520
Ag ×1 at 0.5010 0.5116 0.4966
Ge ×1 at 0.2703 0.6825 0.8190
Ge ×1 at 0.7287 0.3168 0.1793
N ×1 at 0.5084 0.0118 0.5089
O ×1 at 0.1048 0.4328 0.7759
O ×1 at 0.8972 0.5661 0.2242
O ×1 at 0.8876 0.1589 0.2653
O ×1 at 0.1074 0.8374 0.7330
O ×1 at 0.6602 0.2133 0.9699
O ×1 at 0.3389 0.7887 0.0286
O ×1 at 0.4684 0.3320 0.2556
O ×1 at 0.5304 0.6720 0.7423
O ×1 at 0.7136 0.9899 0.5495
O ×1 at 0.3816 0.8870 0.3863
O ×1 at 0.4298 0.1595 0.5911
Volume 328.8 Å³ per formula unit, formation energy -1459 kJ/mol

---

NaCo2H3S2O10
Space group P1 (No. 1), 18 atoms in the conventional cell
Cell: a = 5.935 Å, b = 6.298 Å, c = 6.559 Å, α = 97.39 °, β = 105.71 °, γ = 110.86 °
Na ×1 at 0.0109 0.4968 0.4726
Co ×1 at 0.4918 0.4725 0.0351
Co ×1 at 0.4428 0.9672 0.0617
H ×1 at 0.5291 0.7277 0.4003
H ×1 at 0.9380 0.4717 0.9652
H ×1 at 0.5271 0.3256 0.6157
S ×1 at 0.8893 0.9037 0.1406
S ×1 at 0.0382 0.0528 0.7101
O ×1 at 0.7546 0.3645 0.8946
O ×1 at 0.3489 0.7012 0.3547
O ×1 at 0.4332 0.2553 0.1725
O ×1 at 0.1842 0.9001 0.7591
O ×1 at 0.8259 0.7197 0.2744
O ×1 at 0.2264 0.3012 0.7254
O ×1 at 0.8303 0.1023 0.2375
O ×1 at 0.6469 0.7770 0.9294
O ×1 at 0.7107 0.3660 0.6661
O ×1 at 0.2799 0.6487 0.1150
Volume 213.5 Å³ per formula unit, formation energy -1672 kJ/mol

---

Rh18Zn11B8
Space group P4/mbm (No. 127), 74 atoms in the conventional cell
Cell: a = 17.645 Å, c = 2.856 Å
Zn ×8 at 0.5319 0.6876 0.0000
Zn ×4 at 0.7102 0.2102 0.0000
Zn ×4 at 0.1687 0.6687 0.0000
Zn ×4 at 0.0508 0.5508 0.0000
Zn ×2 at 0.5000 0.5000 0.0000
B ×8 at 0.6667 0.6236 0.0000
B ×8 at 0.8345 0.5389 0.0000
Rh ×8 at 0.7564 0.5883 0.5000
Rh ×8 at 0.5482 0.8251 0.5000
Rh ×8 at 0.5993 0.5675 0.5000
Rh ×4 at 0.5814 0.0814 0.5000
Rh ×8 at 0.6606 0.7118 0.5000
Volume 444.7 Å³ per formula unit, formation energy -1622 kJ/mol

---

LaAg2Hg
Space group Fm-3m (No. 225), 16 atoms in the conventional cell
Cell: a = 7.109 Å
La ×4 at 0.5000 0.0000 0.0000
Ag ×8 at 0.7500 0.2500 0.2500
Hg ×4 at 0.0000 0.0000 0.0000
Volume 89.8 Å³ per formula unit, formation energy -113 kJ/mol
Same arrangement of atoms: ScPaTc2, ErHfRu2, DyRh2Cd, HoRh2In

---

YHo3
Space group P6_3/mmc (No. 194), 8 atoms in the conventional cell
Cell: a = 7.130 Å, c = 5.632 Å
Y ×2 at 0.3333 0.6667 0.7500
Ho ×6 at 0.1657 0.3314 0.2500
Volume 124.0 Å³ per formula unit, formation energy 6 kJ/mol
Same arrangement of atoms: Pd3Sb, Ac3Nd, Sm3Y, Ir3Sn

---

PdCuAl2
Space group Cm (No. 8), 8 atoms in the conventional cell
Cell: a = 8.610 Å, b = 2.870 Å, c = 6.115 Å, β = 130.28 °
Al ×2 at 0.2012 0.5000 0.8088
Al ×2 at 0.7899 0.5000 0.4843
Cu ×2 at 0.0432 0.0000 0.9506
Pd ×2 at 0.9652 0.5000 0.2563
Volume 57.6 Å³ per formula unit, formation energy -164 kJ/mol

---

SrInO3
Space group Pm-3m (No. 221), 5 atoms in the conventional cell
Cell: a = 4.149 Å
Sr ×1 at 0.0000 0.0000 0.0000
In ×1 at 0.5000 0.5000 0.5000
O ×3 at 0.5000 0.5000 0.0000
Volume 71.4 Å³ per formula unit, formation energy -922 kJ/mol
Same arrangement of atoms: YbTaO3, SrPdH3, CsNdO3, LiEuO3